Relaxed crystal structures (computed, ±3 kJ/mol per atom)

Pd3Bi2S2
Space group P1 (No. 1), 7 atoms in the conventional cell
Cell: a = 4.268 Å, b = 5.270 Å, c = 6.352 Å, α = 93.97 °, β = 100.02 °, γ = 93.69 °
Bi ×1 at 0.4176 0.3136 0.2417; neighbours 2 S at 3.16–3.41 Å
Bi ×1 at 0.3490 0.8241 0.8484; neighbours 4 S at 2.84–3.35 Å
Pd ×1 at 0.8755 0.4966 0.9785; neighbours 2 S at 2.34 Å
Pd ×1 at 0.9925 0.5044 0.5019; neighbours 2 S at 2.34 Å
Pd ×1 at 0.5145 0.8686 0.4602; neighbours 3 S at 2.47–2.49 Å
S ×1 at 0.8900 0.1717 0.7111; neighbours 3 Pd at 2.34–2.47 Å, 2 Bi at 2.84–3.13 Å
S ×1 at 0.9609 0.8209 0.2583; neighbours 4 Pd at 2.34–2.49 Å, 4 Bi at 3.16–3.41 Å
Volume 139.9 Å³ per formula unit, formation energy −173 kJ/mol

Pd3Bi2S2
Space group R-3m (No. 166), 21 atoms in the conventional cell
Cell: a = 6.040 Å, c = 13.327 Å
Bi ×3 at 0.3333 0.6667 0.6667; neighbours 6 Pd at 2.82 Å
Bi ×3 at 0.6667 0.3333 0.8333; neighbours 2 S at 2.89 Å
Pd ×9 at 0.1667 0.8333 0.8333; neighbours 2 S at 2.34 Å, 2 Bi at 2.82 Å
S ×6 at 0.6667 0.3333 0.6169; neighbours 3 Pd at 2.34 Å, 1 Bi at 2.89 Å
Volume 140.4 Å³ per formula unit, formation energy −220 kJ/mol